## Li2Ti3VO8 polymorphs (computed, ±2 kcal/mol)

a) R-3m, 144.7 Å³ per formula unit, relative energy 3.2 kcal/mol
   Li: 4 O at 1.97–2.00 Å
   Ti: 6 O at 1.97–1.99 Å
   V: 6 O at 2.02 Å
   O: 3 Ti at 1.99 Å, 1 Li at 2.00 Å
   O: 2 Ti at 1.97 Å, 1 Li at 1.97 Å, 1 V at 2.02 Å

b) P6_3mc, 141.2 Å³ per formula unit, relative energy 12.5 kcal/mol
   Li: 4 O at 1.96–1.99 Å
   Li: 4 O at 1.74–1.93 Å
   Ti: 6 O at 1.95–1.99 Å, 2 Ti at 2.89 Å
   V: 6 O at 2.05 Å
   O: 1 Li at 1.93 Å, 2 Ti at 1.99 Å, 1 V at 2.06 Å
   O: 1 Li at 1.96 Å, 2 Ti at 1.97 Å, 1 V at 2.05 Å
   O: 3 Ti at 1.97 Å, 1 Li at 1.99 Å
   O: 1 Li at 1.74 Å, 3 Ti at 1.95 Å

c) C2/m, 145.6 Å³ per formula unit, relative energy 32.3 kcal/mol
   Li: 6 O at 2.11–2.16 Å
   Li: 6 O at 2.18–2.22 Å
   Ti: 6 O at 1.99 Å
   Ti: 6 O at 1.94–1.98 Å
   V: 6 O at 2.07 Å
   O: 3 Ti at 1.98–2.00 Å, 1 Li at 2.22 Å
   O: 2 Ti at 1.94 Å, 1 V at 2.07 Å, 1 Li at 2.16 Å
   O: 2 Ti at 1.96–1.99 Å, 1 V at 2.07 Å, 2 Li at 2.11–2.18 Å

d) P4_332, 144.6 Å³ per formula unit, relative energy 0.0 kcal/mol
   Li: 4 O at 1.97 Å
   Ti: 6 O at 1.93–2.00 Å
   V: 6 O at 2.06 Å
   O: 2 Ti at 1.93–1.97 Å, 1 Li at 1.97 Å, 1 V at 2.06 Å
   O: 1 Li at 1.97 Å, 3 Ti at 2.00 Å